Crystal structures (computed, from a machine-learned potential, ±5 kJ/mol per atom)

PrRuGe
Space group P4/nmm (No. 129), 6 atoms in the conventional cell, origin choice 2
Cell: a = 4.286 Å, c = 6.778 Å
Pr ×2 at 0.2500 0.2500 0.6853; neighbours 4 Ru at 3.02 Å, 6 Ge at 3.14–3.44 Å, 8 Pr at 3.94–4.29 Å
Ge ×2 at 0.2500 0.2500 0.1924; neighbours 4 Ru at 2.51 Å, 6 Pr at 3.14–3.44 Å
Ru ×2 at 0.7500 0.2500 0.0000; neighbours 4 Ge at 2.51 Å, 4 Pr at 3.02 Å, 4 Ru at 3.03 Å
Volume 62.2 Å³ per formula unit, formation energy -213 kJ/mol
Same arrangement of atoms: CeOsSi, LaRuGe, YbFeSi

---

Pr3Ru2Ge2
Space group Pbcm (No. 57), 28 atoms in the conventional cell
Cell: a = 5.688 Å, b = 7.905 Å, c = 13.546 Å
Pr ×8 at 0.1537 0.9034 0.5974; neighbours 4 Ru at 2.84–3.16 Å, 5 Ge at 3.11–3.51 Å, 9 Pr at 3.51–4.98 Å
Pr ×4 at 0.3717 0.2624 0.7500; neighbours 4 Ru at 3.03–3.22 Å, 5 Ge at 3.05–3.39 Å, 8 Pr at 3.58–4.21 Å
Ge ×4 at 0.8650 0.1106 0.7500; neighbours 2 Ru at 2.58 Å, 7 Pr at 3.05–3.12 Å
Ge ×4 at 0.3777 0.2500 0.5000; neighbours 4 Ru at 2.54–2.60 Å, 8 Pr at 3.21–3.51 Å
Ru ×8 at 0.6436 0.0315 0.5905; neighbours 3 Ge at 2.54–2.60 Å, 6 Pr at 2.84–3.22 Å, 1 Ru at 2.99 Å
Volume 152.3 Å³ per formula unit, formation energy -466 kJ/mol

---

Crystal structures (±0.05 eV/atom)

PrTiGe3
Space group P6_3/mmc (No. 194), 10 atoms in the conventional cell
Cell: a = 6.225 Å, c = 5.827 Å
Pr ×2 at 0.3333 0.6667 0.7500; neighbours 12 Ge at 3.13–3.26 Å, 6 Ti at 3.88 Å, 6 Pr at 4.63 Å
Ti ×2 at 0.0000 0.0000 0.0000; neighbours 6 Ge at 2.58 Å, 2 Ti at 2.91 Å, 6 Pr at 3.88 Å
Ge ×6 at 0.1976 0.3952 0.2500; neighbours 2 Ge at 2.53 Å, 2 Ti at 2.58 Å, 4 Pr at 3.13–3.26 Å
Volume 97.8 Å³ per formula unit, formation energy −0.744 eV/atom
Same arrangement of atoms: LaVGe3, CeTiGe3, PrCrGe3, NdVGe3

---

PrTiGe
Space group P4/nmm (No. 129), 6 atoms in the conventional cell, origin choice 2
Cell: a = 4.108 Å, c = 7.911 Å
Pr ×2 at 0.2500 0.2500 0.3475; neighbours 5 Ge at 3.06–3.37 Å, 4 Ti at 3.43 Å, 8 Pr at 3.78–4.11 Å
Ti ×2 at 0.7500 0.2500 0.0000; neighbours 4 Ge at 2.72 Å, 4 Ti at 2.90 Å, 4 Pr at 3.43 Å
Ge ×2 at 0.7500 0.7500 0.2263; neighbours 4 Ti at 2.72 Å, 5 Pr at 3.06–3.37 Å
Volume 66.8 Å³ per formula unit, formation energy −0.716 eV/atom
Same arrangement of atoms: NaFeAs, DyTiSi

---

PrVGe3
Space group P6_3/mmc (No. 194), 10 atoms in the conventional cell
Cell: a = 6.171 Å, c = 5.628 Å
Pr ×2 at 0.6667 0.3333 0.2500; neighbours 12 Ge at 3.10–3.18 Å, 6 V at 3.83 Å, 6 Pr at 4.54 Å
V ×2 at 0.0000 0.0000 0.0000; neighbours 6 Ge at 2.52 Å, 2 V at 2.81 Å, 6 Pr at 3.83 Å
Ge ×6 at 0.1954 0.3908 0.2500; neighbours 2 V at 2.52 Å, 2 Ge at 2.55 Å, 4 Pr at 3.10–3.18 Å
Volume 92.8 Å³ per formula unit, formation energy −0.623 eV/atom
Same arrangement of atoms: LaTiGe3, PrTiGe3, PrCrGe3, NdVGe3